## Relaxed crystal structures (computed, machine-learned potential, ±5 kJ/mol per atom)

### BaGaH3B4O10
Space group P-1 (No. 2), 38 atoms in the conventional cell
Cell: a = 7.070 Å, b = 7.079 Å, c = 9.842 Å, α = 89.08 °, β = 71.13 °, γ = 61.04 °
Ba ×2 at 0.7993 0.4274 0.2960
Ga ×2 at 0.5863 0.8867 0.6186
B ×2 at 0.1394 0.9455 0.3437
B ×2 at 0.2541 0.5679 0.3545
B ×2 at 0.9067 0.8038 0.2911
B ×2 at 0.7454 0.8750 0.0894
H ×2 at 0.7981 0.3363 0.9867
H ×2 at 0.6137 0.2785 0.0828
H ×2 at 0.6708 0.8671 0.9099
O ×2 at 0.9657 0.9736 0.2987
O ×2 at 0.6708 0.3787 0.0796
O ×2 at 0.1474 0.1237 0.3797
O ×2 at 0.3009 0.7381 0.3568
O ×2 at 0.3941 0.3854 0.3974
O ×2 at 0.0739 0.5943 0.3200
O ×2 at 0.6767 0.8694 0.3977
O ×2 at 0.9155 0.7519 0.1446
O ×2 at 0.5396 0.0518 0.1683
O ×2 at 0.8012 0.8023 0.9447
Volume 201.0 Å³ per formula unit, formation energy -4458 kJ/mol

---

### Mg2CeY
Space group Fm-3m (No. 225), 16 atoms in the conventional cell
Cell: a = 7.664 Å
Ce ×4 at 0.0000 0.5000 0.5000
Y ×4 at 0.5000 0.5000 0.5000
Mg ×8 at 0.7500 0.2500 0.2500
Volume 112.6 Å³ per formula unit, formation energy -44 kJ/mol

---

### SrCuO3
Space group Pm-3m (No. 221), 5 atoms in the conventional cell
Cell: a = 3.831 Å
Sr ×1 at 0.0000 0.0000 0.0000
Cu ×1 at 0.5000 0.5000 0.5000
O ×3 at 0.0000 0.5000 0.5000
Volume 56.2 Å³ per formula unit, formation energy -709 kJ/mol

---

### Li7Pb2
Space group P-3m1 (No. 164), 9 atoms in the conventional cell
Cell: a = 4.673 Å, c = 8.466 Å
Li ×1 at 0.0000 0.0000 0.5000
Li ×2 at 0.0000 0.0000 0.8206
Li ×2 at 0.3333 0.6667 0.0759
Li ×2 at 0.3333 0.6667 0.3979
Pb ×2 at 0.3333 0.6667 0.7372
Volume 160.1 Å³ per formula unit, formation energy -319 kJ/mol

---

### BiSb3F20
Space group C2 (No. 5), 48 atoms in the conventional cell
Cell: a = 9.516 Å, b = 14.133 Å, c = 5.036 Å, β = 98.07 °
Bi ×2 at 0.0000 0.7886 0.5000
Sb ×2 at 0.0000 0.2031 0.5000
Sb ×4 at 0.2441 0.5007 0.7418
F ×4 at 0.1344 0.4042 0.8458
F ×4 at 0.1402 0.6028 0.8335
F ×4 at 0.1577 0.5010 0.3913
F ×4 at 0.8712 0.7054 0.6525
F ×4 at 0.8759 0.2863 0.6250
F ×4 at 0.3790 0.4084 0.6211
F ×4 at 0.3833 0.5938 0.6123
F ×4 at 0.3674 0.5023 0.0574
F ×4 at 0.8838 0.8118 0.1615
F ×4 at 0.8929 0.1874 0.1707
Volume 335.3 Å³ per formula unit, formation energy -5059 kJ/mol

---

### SmCo4B4
Space group P4_2/n (No. 86), 18 atoms in the conventional cell, origin choice 2
Cell: a = 6.989 Å, c = 3.801 Å
Sm ×2 at 0.7500 0.7500 0.7500
Co ×8 at 0.3674 0.6099 0.8592
B ×8 at 0.9519 0.0870 0.6442
Volume 92.8 Å³ per formula unit, formation energy -394 kJ/mol

---

### Na3FeSiCO7
Space group P2_1/m (No. 11), 26 atoms in the conventional cell
Cell: a = 5.146 Å, b = 6.507 Å, c = 8.859 Å, β = 90.69 °
Na ×2 at 0.2673 0.7500 0.9132
Na ×4 at 0.7571 0.9920 0.7349
Fe ×2 at 0.2892 0.2500 0.6451
Si ×2 at 0.2085 0.7500 0.5808
C ×2 at 0.2270 0.2500 0.9381
O ×2 at 0.8017 0.7500 0.9190
O ×2 at 0.4546 0.2500 0.8797
O ×2 at 0.0287 0.2500 0.8479
O ×4 at 0.2770 0.9495 0.6846
O ×2 at 0.8955 0.7500 0.5433
O ×2 at 0.6407 0.2500 0.5783
Volume 148.3 Å³ per formula unit, formation energy -2796 kJ/mol

---

### Li7Co3Mn2O12
Space group C2 (No. 5), 48 atoms in the conventional cell
Cell: a = 4.871 Å, b = 8.438 Å, c = 9.574 Å, β = 99.80 °
Li ×4 at 0.7666 0.5059 0.7710
Li ×4 at 0.2423 0.8259 0.2291
Li ×4 at 0.7550 0.6675 0.2289
Li ×2 at 0.0000 0.6666 0.0000
Mn ×2 at 0.0000 0.9996 0.0000
Mn ×2 at 0.0000 0.8343 0.5000
Co ×2 at 0.0000 0.5001 0.5000
Co ×2 at 0.5000 0.8331 0.0000
Co ×2 at 0.5000 0.6669 0.5000
O ×4 at 0.3594 0.9909 0.1145
O ×4 at 0.3678 0.8337 0.6065
O ×4 at 0.8695 0.9996 0.6060
O ×4 at 0.8645 0.8438 0.1147
O ×4 at 0.8700 0.6676 0.6083
O ×4 at 0.3912 0.6648 0.1145
Volume 193.9 Å³ per formula unit, formation energy -4529 kJ/mol